# Mixtures of solids and their lowest-energy products at 0 K (calculated)

4 P2O5 + 8 V -> 3 VP + 5 VPO4   -20.25 ± 0.7 eV
2 CoF2 + U -> 2 Co + UF4   -5.95 ± 0.14 eV
SiBr4 + 4 Cs -> Si + 4 CsBr   -11.92 ± 0.18 eV